Z5Tl3 (P6_3/mcm), Z = Tb, Dy, Ho, Er, Tm and Lu (calculated, ±1.2 kcal/mol per atom)

| compound | a (Å) | c (Å) | Z–Tl distance (Å) | formation energy (kcal/mol) |
| --- | --- | --- | --- | --- |
| Tb5Tl3 | 9.002 | 6.537 | 3.13 | -89 |
| Dy5Tl3 | 8.957 | 6.517 | 3.11 | -89 |
| Ho5Tl3 | 8.911 | 6.504 | 3.10 | -89 |
| Er5Tl3 | 8.875 | 6.492 | 3.08 | -87 |
| Tm5Tl3 | 8.855 | 6.468 | 3.08 | -86 |
| Lu5Tl3 | 8.760 | 6.396 | 3.05 | -87 |

---

R5Zr3Ni16As12 (P-62m), R = Pr, Nd, Tb and Dy (±0.05 eV/atom)

| compound | a (Å) | c (Å) | energy of formation (eV/atom) |
| --- | --- | --- | --- |
| Pr5Zr3Ni16As12 | 12.792 | 3.958 | -0.970 |
| Nd5Zr3Ni16As12 | 12.774 | 3.946 | -0.970 |
| Tb5Zr3Ni16As12 | 12.714 | 3.887 | -0.961 |
| Dy5Zr3Ni16As12 | 12.704 | 3.878 | -0.960 |